## Crystal structures (computed, from a machine-learned potential, ±0.03 eV per atom)

### RuO4
Space group P-43n (No. 218), 40 atoms in the conventional cell
Cell: a = 8.396 Å
Ru ×6 at 0.2500 0.0000 0.5000; neighbours 4 O at 1.69 Å
Ru ×2 at 0.0000 0.0000 0.0000; neighbours 4 O at 1.69 Å
O ×24 at 0.1178 0.3844 0.1340; neighbours 1 Ru at 1.69 Å
O ×8 at 0.1165 0.8835 0.1165; neighbours 1 Ru at 1.69 Å
Volume 74.0 Å³ per formula unit, formation energy -2.53 eV per formula unit

---

### Na6In4Ti4Si5S7O48
Space group P1 (No. 1), 222 atoms in the conventional cell
Cell: a = 8.673 Å, b = 15.099 Å, c = 22.145 Å, α = 90.44 °, β = 90.10 °, γ = 90.13 °
Na: neighbours 5 to 9 O at 2.20–3.03 Å
Ti: neighbours 6 O at 1.75–2.36 Å
In: neighbours 6 O at 1.97–2.37 Å
Si: neighbours 4 O at 1.57–1.70 Å
S: neighbours 4 O at 1.44–1.50 Å
O: neighbours 0 to 1 S at 1.44–1.50 Å, 0 to 1 In at 1.97–2.37 Å, 0 to 2 Na at 2.20–3.03 Å, 0 to 1 Ti at 1.75–2.36 Å, 0 to 1 Si at 1.57–1.70 Å
Volume 966.7 Å³ per formula unit, formation energy -169.68 eV per formula unit

---

### Mn3BO5
Space group Pbam (No. 55), 36 atoms in the conventional cell
Cell: a = 9.494 Å, b = 12.589 Å, c = 3.083 Å
Mn ×4 at 0.0100 0.2773 0.0000; neighbours 6 O at 2.04–2.20 Å
Mn ×2 at 0.0000 0.0000 0.0000; neighbours 6 O at 1.87–2.14 Å
Mn ×2 at 0.5000 0.0000 0.5000; neighbours 6 O at 2.02–2.23 Å
Mn ×4 at 0.2412 0.1129 0.5000; neighbours 6 O at 2.07–2.24 Å
B ×4 at 0.2830 0.3562 0.5000; neighbours 3 O at 1.38–1.39 Å
O ×4 at 0.1417 0.9513 0.5000; neighbours 1 B at 1.39 Å, 3 Mn at 2.14–2.24 Å
O ×4 at 0.0972 0.1292 0.0000; neighbours 4 Mn at 1.87–2.07 Å
O ×4 at 0.1379 0.3564 0.5000; neighbours 1 B at 1.38 Å, 3 Mn at 2.20–2.23 Å
O ×4 at 0.3990 0.0699 0.0000; neighbours 5 Mn at 2.02–2.22 Å
O ×4 at 0.3538 0.2608 0.5000; neighbours 1 B at 1.38 Å, 3 Mn at 2.15–2.19 Å
Volume 92.1 Å³ per formula unit, formation energy -20.48 eV per formula unit

* * *

## Crystal structures (±0.05 eV/atom)

### Li5V3P8O29
Space group P1 (No. 1), 90 atoms in the conventional cell
Cell: a = 9.547 Å, b = 9.603 Å, c = 13.992 Å, α = 89.60 °, β = 88.62 °, γ = 60.43 °
Li: neighbours 4 to 5 O at 1.82–2.43 Å
V: neighbours 6 O at 1.74–2.02 Å
P: neighbours 4 O at 1.46–1.62 Å
O: neighbours 1 to 2 P at 1.46–1.62 Å, 0 to 2 Li at 1.82–2.43 Å, 0 to 1 V at 1.74–2.02 Å
Volume 557.6 Å³ per formula unit, formation energy -2.478 eV/atom

---

### Cd3Bi10O20
Space group P1 (No. 1), 33 atoms in the conventional cell
Cell: a = 8.250 Å, b = 8.685 Å, c = 8.803 Å, α = 110.64 °, β = 104.96 °, γ = 107.82 °
Cd ×1 at 0.0205 0.0093 0.0011; neighbours 5 O at 2.24–2.45 Å
Cd ×1 at 0.8816 0.2175 0.7227; neighbours 5 O at 2.21–2.31 Å
Cd ×1 at 0.1411 0.7836 0.2844; neighbours 5 O at 2.16–2.42 Å
Bi ×1 at 0.6344 0.5108 0.7942; neighbours 6 O at 2.06–2.86 Å
Bi ×1 at 0.2142 0.7093 0.8975; neighbours 5 O at 2.02–2.10 Å
Bi ×1 at 0.2808 0.1197 0.7872; neighbours 5 O at 2.02–2.55 Å
Bi ×1 at 0.4950 0.8270 0.6370; neighbours 5 O at 2.09–2.89 Å
Bi ×1 at 0.1324 0.2817 0.4456; neighbours 5 O at 2.09–2.82 Å
Bi ×1 at 0.8406 0.6842 0.5273; neighbours 5 O at 2.06–2.66 Å
Bi ×1 at 0.5229 0.1674 0.3652; neighbours 5 O at 2.10–2.77 Å
Bi ×1 at 0.7234 0.8594 0.2153; neighbours 6 O at 2.05–2.89 Å
Bi ×1 at 0.7976 0.3204 0.1088; neighbours 5 O at 2.01–2.12 Å
Bi ×1 at 0.3216 0.4731 0.1775; neighbours 5 O at 2.06–2.54 Å
O ×1 at 0.9724 0.7192 0.9243; neighbours 2 Bi at 2.09–2.48 Å, 1 Cd at 2.24 Å
O ×1 at 0.4238 0.7190 0.8017; neighbours 3 Bi at 2.09–2.86 Å
O ×1 at 0.8246 0.0964 0.1129; neighbours 3 Bi at 2.04–2.82 Å, 1 Cd at 2.28 Å
O ×1 at 0.6055 0.2176 0.8618; neighbours 3 Bi at 2.01–2.77 Å
O ×1 at 0.2953 0.9843 0.9594; neighbours 2 Bi at 2.09–2.22 Å, 1 Cd at 2.45 Å
O ×1 at 0.3652 0.2736 0.6021; neighbours 4 Bi at 2.09–2.77 Å
O ×1 at 0.1407 0.4381 0.7707; neighbours 2 Bi at 2.02–2.67 Å, 1 Cd at 2.21 Å
O ×1 at 0.7263 0.3606 0.6281; neighbours 2 Bi at 2.06–2.13 Å, 1 Cd at 2.24 Å
O ×1 at 0.9610 0.9878 0.7259; neighbours 2 Cd at 2.27–2.29 Å, 2 Bi at 2.29–2.35 Å
O ×1 at 0.2420 0.8869 0.5871; neighbours 2 Bi at 2.02–2.27 Å, 1 Cd at 2.30 Å
O ×1 at 0.0210 0.9866 0.3373; neighbours 2 Bi at 2.13–2.17 Å, 1 Cd at 2.24 Å
O ×1 at 0.2723 0.6087 0.3922; neighbours 2 Bi at 2.06–2.13 Å, 1 Cd at 2.42 Å
O ×1 at 0.7485 0.0883 0.4159; neighbours 2 Bi at 2.05–2.17 Å, 1 Cd at 2.31 Å
O ×1 at 0.6211 0.6258 0.6175; neighbours 3 Bi at 2.12–2.27 Å
O ×1 at 0.6463 0.7312 0.3741; neighbours 4 Bi at 2.06–2.89 Å
O ×1 at 0.8620 0.5914 0.2141; neighbours 3 Bi at 2.03–2.89 Å, 1 Cd at 2.16 Å
O ×1 at 0.6558 0.3465 0.2791; neighbours 3 Bi at 2.10–2.59 Å
O ×1 at 0.3402 0.7612 0.1540; neighbours 3 Bi at 2.04–2.86 Å, 1 Cd at 2.25 Å
O ×1 at 0.2524 0.2526 0.2513; neighbours 3 Bi at 2.17–2.63 Å, 1 Cd at 2.25 Å
O ×1 at 0.0173 0.3610 0.0269; neighbours 2 Bi at 2.10–2.21 Å, 1 Cd at 2.29 Å
Volume 512.4 Å³ per formula unit, formation energy -1.086 eV/atom

---

### BaFeH2P3O11
Space group P1 (No. 1), 36 atoms in the conventional cell
Cell: a = 6.856 Å, b = 7.622 Å, c = 8.622 Å, α = 106.43 °, β = 101.40 °, γ = 96.81 °
Ba ×1 at 0.3370 0.1781 0.8356; neighbours 10 O at 2.70–3.17 Å
Ba ×1 at 0.6624 0.8221 0.1582; neighbours 10 O at 2.72–3.16 Å
Fe ×1 at 0.4933 0.4981 0.4947; neighbours 6 O at 1.92–2.06 Å
Fe ×1 at 0.0025 0.5021 0.0051; neighbours 6 O at 1.95–2.10 Å
P ×1 at 0.7812 0.2019 0.6258; neighbours 4 O at 1.49–1.58 Å
P ×1 at 0.2157 0.8036 0.3783; neighbours 4 O at 1.50–1.60 Å
P ×1 at 0.9001 0.7392 0.7659; neighbours 4 O at 1.50–1.58 Å
P ×1 at 0.0920 0.2490 0.2273; neighbours 4 O at 1.51–1.59 Å
P ×1 at 0.2923 0.6470 0.7997; neighbours 4 O at 1.49–1.62 Å
P ×1 at 0.7053 0.3514 0.1968; neighbours 4 O at 1.49–1.61 Å
H ×1 at 0.6518 0.9422 0.6601; neighbours 1 O at 0.99 Å
H ×1 at 0.3470 0.0547 0.3349; neighbours 1 O at 0.98 Å
H ×1 at 0.9787 0.0152 0.5001; neighbours 1 O at 1.05 Å
H ×1 at 0.9962 0.9915 0.9771; neighbours 1 O at 1.05 Å
O ×1 at 0.3736 0.4945 0.6907; neighbours 1 P at 1.51 Å, 1 Fe at 2.02 Å, 1 Ba at 3.02 Å
O ×1 at 0.6228 0.5033 0.3060; neighbours 1 P at 1.52 Å, 1 Fe at 2.01 Å, 1 Ba at 3.06 Å
O ×1 at 0.8495 0.6585 0.8975; neighbours 1 P at 1.51 Å, 1 Fe at 1.98 Å, 1 Ba at 2.86 Å
O ×1 at 0.1462 0.3352 0.0978; neighbours 1 P at 1.53 Å, 1 Fe at 1.95 Å, 1 Ba at 2.87 Å
O ×1 at 0.6633 0.3309 0.5636; neighbours 1 P at 1.49 Å, 1 Fe at 1.96 Å
O ×1 at 0.3326 0.6696 0.4364; neighbours 1 P at 1.50 Å, 1 Fe at 1.92 Å
O ×1 at 0.0677 0.6427 0.6926; neighbours 2 P at 1.58–1.62 Å
O ×1 at 0.9288 0.3558 0.3029; neighbours 2 P at 1.59–1.61 Å
O ×1 at 0.8469 0.0713 0.4796; neighbours 1 H at 1.05 Å, 1 P at 1.55 Å, 1 Ba at 2.82 Å
O ×1 at 0.1481 0.9339 0.5172; neighbours 1 P at 1.51 Å, 1 Ba at 2.79 Å
O ×1 at 0.7215 0.7229 0.6273; neighbours 1 P at 1.50 Å, 1 Fe at 2.06 Å
O ×1 at 0.2744 0.2748 0.3679; neighbours 1 P at 1.51 Å, 1 Fe at 2.01 Å
O ×1 at 0.6275 0.0705 0.6781; neighbours 1 H at 0.99 Å, 1 P at 1.58 Å, 1 Ba at 2.70 Å
O ×1 at 0.3736 0.9277 0.3210; neighbours 1 H at 0.98 Å, 1 P at 1.60 Å, 1 Ba at 2.72 Å
O ×1 at 0.2618 0.5924 0.9538; neighbours 1 P at 1.54 Å, 1 Fe at 2.01 Å, 2 Ba at 2.99–3.17 Å
O ×1 at 0.7357 0.4078 0.0431; neighbours 1 P at 1.55 Å, 1 Fe at 2.01 Å, 2 Ba at 2.98–3.16 Å
O ×1 at 0.4161 0.8378 0.8516; neighbours 1 P at 1.49 Å, 2 Ba at 2.75–2.88 Å
O ×1 at 0.5796 0.1610 0.1429; neighbours 1 P at 1.49 Å, 2 Ba at 2.74–2.88 Å
O ×1 at 0.9594 0.2974 0.7730; neighbours 1 P at 1.51 Å, 1 Fe at 2.10 Å, 1 Ba at 2.85 Å
O ×1 at 0.0413 0.7017 0.2257; neighbours 1 P at 1.53 Å, 1 Fe at 2.02 Å, 1 Ba at 2.86 Å
O ×1 at 0.9992 0.9474 0.8506; neighbours 1 H at 1.05 Å, 1 P at 1.55 Å, 1 Ba at 2.78 Å
O ×1 at 0.9939 0.0468 0.1457; neighbours 1 P at 1.51 Å, 1 Ba at 2.72 Å
Volume 208.1 Å³ per formula unit, formation energy -2.395 eV/atom

* * *

MnH2SeO5
Space group C2/c (No. 15), 36 atoms in the conventional cell
Cell: a = 7.109 Å, b = 8.168 Å, c = 7.818 Å, β = 116.50 °
Mn ×4; neighbours 6 O at 2.11–2.27 Å
H ×8; neighbours 1 O at 0.98 Å
Se ×4; neighbours 4 O at 1.63–1.64 Å
O ×4; neighbours 2 H at 0.98 Å, 2 Mn at 2.27 Å
O ×8; neighbours 1 Se at 1.63 Å, 1 Mn at 2.11 Å
O ×8; neighbours 1 Se at 1.64 Å, 1 Mn at 2.14 Å
Volume 101.6 Å³ per formula unit, formation energy -1.292 eV/atom

SrAl12O19
Space group P6_3/mmc (No. 194), 64 atoms in the conventional cell
Cell: a = 5.553 Å, c = 21.827 Å
Sr ×2; neighbours 12 O at 2.72–2.78 Å
Al ×4; neighbours 6 O at 1.87–1.95 Å
Al ×12; neighbours 6 O at 1.80–1.99 Å
Al ×4; neighbours 4 O at 1.79 Å
Al ×2; neighbours 5 O at 1.75–2.19 Å
Al ×2; neighbours 6 O at 1.87 Å
O ×12; neighbours 3 Al at 1.80–1.87 Å, 1 Sr at 2.72 Å
O ×12; neighbours 4 Al at 1.79–1.99 Å
O ×6; neighbours 3 Al at 1.75–1.95 Å, 2 Sr at 2.78 Å
O ×4; neighbours 4 Al at 1.85–2.19 Å
O ×4; neighbours 4 Al at 1.81–1.99 Å
Volume 291.4 Å³ per formula unit, formation energy -3.499 eV/atom
Same arrangement of atoms: LaFe12O19, CaAl12O19, BaFe12O19, SrFe12O19

* * *

## ThO2 with oxides of the lanthanides (±11 kcal/mol)

- La: reaction La2O3 + 8 ThO2 ⟶ La2Th8O19, energy per formula unit of product 17 kcal/mol, change in volume 2.5 %
- Nd: reaction Nd2O3 + 8 ThO2 ⟶ Nd2Th8O19, energy per formula unit of product 18 kcal/mol, change in volume 0.4 %
- Sm: reaction Sm2O3 + 8 ThO2 ⟶ Sm2Th8O19, energy per formula unit of product 21 kcal/mol, change in volume 0.6 %